Crystal structures (computed, from a machine-learned potential, ±0.05 eV/atom)

### Ni5Ga2Te4
Space group P-3m1 (No. 164), 11 atoms in the conventional cell
Cell: a = 3.835 Å, c = 15.236 Å
Ga ×2 at 0.3333 0.6667 0.2430
Ni ×2 at 0.0000 0.0000 0.3287
Ni ×2 at 0.0000 0.0000 0.8328
Ni ×1 at 0.0000 0.0000 0.5000
Te ×2 at 0.6667 0.3333 0.4061
Te ×2 at 0.3333 0.6667 0.9114
Volume 194.1 Å³ per formula unit, formation energy -0.307 eV/atom

---

### Tm3NiGa5
Space group P-62m (No. 189), 9 atoms in the conventional cell
Cell: a = 6.786 Å, c = 4.130 Å
Tm ×3 at 0.5932 0.0000 0.0000
Ga ×3 at 0.2363 0.0000 0.5000
Ga ×2 at 0.3333 0.6667 0.5000
Ni ×1 at 0.0000 0.0000 0.0000
Volume 164.7 Å³ per formula unit, formation energy -0.759 eV/atom
Same arrangement of atoms: Lu3NiGa5

---

### Tm4Ni10Ga21
Space group C2/m (No. 12), 70 atoms in the conventional cell
Cell: a = 20.607 Å, b = 4.031 Å, c = 15.281 Å, β = 124.79 °
Tm ×4 at 0.8800 0.0000 0.1677
Tm ×4 at 0.2298 0.0000 0.3246
Ga ×4 at 0.9595 0.5000 0.1321
Ga ×4 at 0.2992 0.5000 0.4966
Ga ×4 at 0.2024 0.5000 0.0026
Ga ×4 at 0.8825 0.0000 0.9473
Ga ×4 at 0.1151 0.5000 0.2038
Ga ×4 at 0.2516 0.5000 0.2061
Ga ×4 at 0.1017 0.5000 0.4980
Ga ×4 at 0.9933 0.0000 0.4091
Ga ×4 at 0.9353 0.0000 0.7052
Ga ×2 at 0.0000 0.5000 0.0000
Ga ×4 at 0.3734 0.0000 0.3054
Ni ×4 at 0.9978 0.5000 0.3146
Ni ×4 at 0.3665 0.5000 0.3960
Ni ×4 at 0.7492 0.0000 0.8844
Ni ×4 at 0.1528 0.5000 0.3877
Ni ×4 at 0.9760 0.0000 0.8943
Volume 521.2 Å³ per formula unit, formation energy -0.578 eV/atom